Crystal structure (calculated, ±0.05 eV/atom)

### HfTiCN
Space group R3m (No. 160), 12 atoms in the conventional cell
Cell: a = 3.140 Å, c = 15.327 Å
Hf ×3 at 0.3333 0.6667 0.6671; neighbours 3 N at 2.25 Å, 3 C at 2.25 Å
Ti ×3 at 0.6667 0.3333 0.8319; neighbours 3 C at 2.17 Å, 3 N at 2.20 Å
C ×3 at 0.0000 0.0000 0.7541; neighbours 3 Ti at 2.17 Å, 3 Hf at 2.25 Å
N ×3 at 0.3333 0.6667 0.9136; neighbours 3 Ti at 2.20 Å, 3 Hf at 2.25 Å
Volume 43.6 Å³ per formula unit, formation energy -1.431 eV/atom
Same arrangement of atoms: ZrTiCN, MnCrSeS, ZrNbCN, HfTaCN